Relaxed crystal structures (calculated, machine-learned potential, ±0.07 eV/atom)

Cu3Ni4O12
Space group Im-3 (No. 204), 38 atoms in the conventional cell
Cell: a = 7.043 Å
Cu ×6 at 0.0000 0.5000 0.0000; neighbours 4 O at 1.83 Å
Ni ×8 at 0.2500 0.7500 0.2500; neighbours 6 O at 1.88 Å
O ×24 at 0.3149 0.5000 0.8175; neighbours 1 Cu at 1.83 Å, 2 Ni at 1.88 Å
Volume 174.7 Å³ per formula unit, formation energy -0.609 eV/atom
Same arrangement of atoms: Cu3Cr4O12, Cu3W4O12, Co4Cu3O12, Fe3Ti4O12

Na2MgCu2TeO6
Space group P-1 (No. 2), 12 atoms in the conventional cell
Cell: a = 5.462 Å, b = 5.797 Å, c = 5.905 Å, α = 110.96 °, β = 110.66 °, γ = 99.77 °
Na ×2 at 0.3226 0.1615 0.6416; neighbours 6 O at 2.28–2.83 Å
Mg ×1 at 0.0000 0.5000 0.0000; neighbours 4 O at 1.98–2.05 Å
Cu ×2 at 0.3659 0.7176 0.7665; neighbours 2 O at 1.85 Å
Te ×1 at 0.0000 0.0000 0.0000; neighbours 6 O at 1.90–1.97 Å
O ×2 at 0.9479 0.1843 0.3136; neighbours 1 Cu at 1.85 Å, 1 Te at 1.93 Å, 2 Na at 2.33–2.43 Å
O ×2 at 0.2447 0.8719 0.2031; neighbours 1 Te at 1.90 Å, 1 Mg at 1.98 Å, 2 Na at 2.28–2.36 Å
O ×2 at 0.7115 0.6750 0.8966; neighbours 1 Cu at 1.87 Å, 1 Te at 1.97 Å, 1 Mg at 2.05 Å, 2 Na at 2.63–2.83 Å
Volume 153.7 Å³ per formula unit, formation energy -1.509 eV/atom

CaBi2Ta2O9
Space group Cmc2_1 (No. 36), 56 atoms in the conventional cell
Cell: a = 24.849 Å, b = 5.413 Å, c = 5.463 Å
Ca ×4 at 0.5000 0.7559 0.5017; neighbours 10 O at 2.35–3.14 Å
Ta ×8 at 0.4178 0.7469 0.9688; neighbours 6 O at 1.88–2.09 Å
Bi ×8 at 0.1988 0.7205 0.0356; neighbours 6 O at 2.16–2.56 Å
O ×8 at 0.1556 0.3250 0.9563; neighbours 1 Ta at 1.88 Å, 2 Bi at 2.43–2.55 Å
O ×8 at 0.4136 0.4452 0.1512; neighbours 2 Ta at 1.92–2.03 Å, 1 Ca at 2.54 Å
O ×4 at 0.0000 0.1730 0.9329; neighbours 2 Ta at 2.09 Å, 4 Ca at 2.35–3.14 Å
O ×8 at 0.2509 0.0159 0.7581; neighbours 4 Bi at 2.16–2.56 Å
O ×8 at 0.0620 0.5379 0.7377; neighbours 2 Ta at 1.94–2.08 Å, 2 Ca at 2.39–2.52 Å
Volume 183.7 Å³ per formula unit, formation energy -2.569 eV/atom

TiCl3
Space group C2/m (No. 12), 48 atoms in the conventional cell
Cell: a = 6.066 Å, b = 10.761 Å, c = 17.465 Å, β = 92.01 °
Ti ×8 at 0.6701 0.3403 0.1667; neighbours 6 Cl at 2.37–2.49 Å
Ti ×4 at 0.5000 0.1597 0.5000; neighbours 6 Cl at 2.37–2.49 Å
Cl ×8 at 0.8253 0.1768 0.5781; neighbours 2 Ti at 2.37–2.49 Å
Cl ×8 at 0.0044 0.3233 0.7552; neighbours 2 Ti at 2.37–2.49 Å
Cl ×4 at 0.4707 0.5000 0.7519; neighbours 2 Ti at 2.41 Å
Cl ×4 at 0.1890 0.5000 0.9147; neighbours 2 Ti at 2.41 Å
Cl ×4 at 0.3588 0.0000 0.5813; neighbours 2 Ti at 2.41 Å
Cl ×8 at 0.1554 0.1767 0.9114; neighbours 2 Ti at 2.37–2.49 Å
Volume 95.0 Å³ per formula unit, formation energy -1.871 eV/atom

CaB3O6
Space group P2_1/c (No. 14), 40 atoms in the conventional cell
Cell: a = 6.365 Å, b = 10.359 Å, c = 6.659 Å, β = 116.23 °
Ca ×4 at 0.3787 0.0722 0.1942; neighbours 8 O at 2.38–2.53 Å
B ×4 at 0.2357 0.3852 0.0973; neighbours 4 O at 1.45–1.48 Å
B ×4 at 0.8681 0.4225 0.7355; neighbours 4 O at 1.45–1.49 Å
B ×4 at 0.9087 0.2313 0.9745; neighbours 3 O at 1.36–1.38 Å
O ×4 at 0.4550 0.3723 0.0732; neighbours 1 B at 1.48 Å, 2 Ca at 2.42–2.52 Å
O ×4 at 0.1392 0.2594 0.1082; neighbours 2 B at 1.37–1.46 Å, 1 Ca at 2.38 Å
O ×4 at 0.2758 0.4626 0.2948; neighbours 2 B at 1.46 Å, 2 Ca at 2.45–2.47 Å
O ×4 at 0.1125 0.4496 0.8842; neighbours 2 B at 1.45 Å, 1 Ca at 2.53 Å
O ×4 at 0.7687 0.3157 0.8161; neighbours 2 B at 1.36–1.49 Å, 1 Ca at 2.53 Å
O ×4 at 0.8296 0.3870 0.5060; neighbours 2 B at 1.38–1.48 Å, 1 Ca at 2.38 Å
Volume 98.5 Å³ per formula unit, formation energy -2.691 eV/atom

CaMg14Cd
Space group Amm2 (No. 38), 32 atoms in the conventional cell
Cell: a = 10.383 Å, b = 6.425 Å, c = 11.255 Å
Ca ×2 at 0.5000 0.5000 0.6707; neighbours 2 Cd at 3.21 Å, 10 Mg at 3.22–3.27 Å
Mg ×2 at 0.0000 0.5000 0.6665; neighbours 12 Mg at 3.14–3.25 Å
Mg ×2 at 0.0000 0.0000 0.6686; neighbours 12 Mg at 3.15–3.28 Å
Mg ×4 at 0.5000 0.7581 0.4217; neighbours 2 Cd at 3.11–3.37 Å, 8 Mg at 3.11–3.32 Å, 2 Ca at 3.22–3.26 Å
Mg ×4 at 0.0000 0.7461 0.4161; neighbours 12 Mg at 3.12–3.28 Å
Mg ×8 at 0.2445 0.7528 0.5818; neighbours 10 Mg at 3.15–3.28 Å, 1 Cd at 3.22 Å, 1 Ca at 3.27 Å
Mg ×4 at 0.2412 0.0000 0.3351; neighbours 11 Mg at 3.12–3.28 Å, 1 Ca at 3.26 Å
Mg ×4 at 0.2605 0.5000 0.3307; neighbours 1 Cd at 3.14 Å, 11 Mg at 3.16–3.28 Å
Cd ×2 at 0.5000 0.0000 0.6606; neighbours 10 Mg at 3.11–3.37 Å, 2 Ca at 3.21 Å
Volume 375.4 Å³ per formula unit, formation energy -0.006 eV/atom

U3Pt3Sn4
Space group I-43d (No. 220), 40 atoms in the conventional cell
Cell: a = 9.650 Å
U ×12 at 0.7500 0.3750 0.5000; neighbours 4 Pt at 2.95 Å, 8 Sn at 3.29–3.39 Å, 8 U at 4.51 Å
Sn ×16 at 0.9121 0.0879 0.5879; neighbours 3 Pt at 2.72 Å, 6 U at 3.29–3.39 Å
Pt ×12 at 0.7500 0.8750 0.5000; neighbours 4 Sn at 2.72 Å, 4 U at 2.95 Å
Volume 224.7 Å³ per formula unit, formation energy -0.670 eV/atom
Same arrangement of atoms: U3Cu3Sn4, Nd3Cu3Sb4, Pr3Au3Sb4, Pr3Cu3Sb4

Li2NiP2O8
Space group Cm (No. 8), 26 atoms in the conventional cell
Cell: a = 7.709 Å, b = 5.147 Å, c = 6.346 Å, β = 92.42 °
Li ×2 at 0.4922 0.0000 0.5352; neighbours 4 O at 1.90–2.08 Å
Li ×2 at 0.8124 0.0000 0.2884; neighbours 4 O at 1.88–2.18 Å
Ni ×2 at 0.4979 0.0000 0.9956; neighbours 6 O at 1.83–1.90 Å
P ×2 at 0.1579 0.0000 0.2116; neighbours 4 O at 1.47–1.58 Å
P ×2 at 0.8485 0.0000 0.7782; neighbours 4 O at 1.49–1.57 Å
O ×4 at 0.5318 0.2582 0.2082; neighbours 1 P at 1.58 Å, 1 Ni at 1.90 Å, 1 Li at 2.18 Å
O ×2 at 0.7500 0.0000 0.5716; neighbours 1 P at 1.49 Å, 2 Li at 1.88–1.99 Å
O ×2 at 0.7390 0.0000 0.9758; neighbours 1 P at 1.54 Å, 1 Ni at 1.87 Å, 1 Li at 2.04 Å
O ×4 at 0.4702 0.7452 0.7869; neighbours 1 P at 1.57 Å, 1 Ni at 1.87 Å, 1 Li at 2.08 Å
O ×2 at 0.2612 0.0000 0.0106; neighbours 1 P at 1.53 Å, 1 Ni at 1.83 Å
O ×2 at 0.2635 0.0000 0.4107; neighbours 1 P at 1.47 Å, 1 Li at 1.90 Å
Volume 125.8 Å³ per formula unit, formation energy -2.055 eV/atom

Relaxed crystal structures (±5 kJ/mol per atom)

### Ti4V
Space group Cm (No. 8), 10 atoms in the conventional cell
Cell: a = 4.902 Å, b = 2.979 Å, c = 11.737 Å, β = 102.05 °
Ti ×2 at 0.1740 0.5000 0.1917; neighbours 4 V at 2.70–3.70 Å, 10 Ti at 2.87–3.95 Å
Ti ×2 at 0.1318 0.0000 0.3975; neighbours 14 Ti at 2.87–3.95 Å
Ti ×2 at 0.3827 0.5000 0.6018; neighbours 14 Ti at 2.87–3.95 Å
Ti ×2 at 0.3404 0.0000 0.8083; neighbours 4 V at 2.67–3.42 Å, 10 Ti at 2.87–3.95 Å
V ×2 at 0.4697 0.5000 0.0006; neighbours 8 Ti at 2.67–3.70 Å, 6 V at 2.87–2.98 Å
Volume 83.8 Å³ per formula unit, formation energy 41 kJ/mol

### K4NaCl5
Space group Immm (No. 71), 20 atoms in the conventional cell
Cell: a = 4.290 Å, b = 6.144 Å, c = 21.646 Å
K ×4 at 0.0000 0.0000 0.0988; neighbours 6 Cl at 3.03–3.10 Å
K ×4 at 0.5000 0.5000 0.1948; neighbours 6 Cl at 3.08–3.13 Å
Na ×2 at 0.5000 0.5000 0.0000; neighbours 6 Cl at 2.89–3.07 Å
Cl ×4 at 0.0000 0.5000 0.2979; neighbours 6 K at 3.08–3.10 Å
Cl ×4 at 0.5000 0.0000 0.4107; neighbours 2 Na at 2.89 Å, 4 K at 3.08–3.13 Å
Cl ×2 at 0.5000 0.0000 0.0000; neighbours 4 K at 3.03 Å, 2 Na at 3.07 Å
Volume 285.3 Å³ per formula unit, formation energy -2144 kJ/mol

### MgCo5TiO12
Space group P1 (No. 1), 19 atoms in the conventional cell
Cell: a = 4.869 Å, b = 4.869 Å, c = 9.318 Å, α = 84.59 °, β = 79.90 °, γ = 60.00 °
Mg ×1 at 0.7495 0.3360 0.7521; neighbours 6 O at 2.08–2.14 Å
Ti ×1 at 0.9892 0.9970 0.0386; neighbours 6 O at 1.86–2.07 Å, 2 Co at 2.80 Å
Co ×1 at 0.1678 0.6745 0.4881; neighbours 6 O at 1.85–1.92 Å
Co ×1 at 0.6595 0.6723 0.0098; neighbours 6 O at 1.87–1.93 Å, 1 Ti at 2.80 Å
Co ×1 at 0.3245 0.3370 0.0098; neighbours 6 O at 1.86–1.93 Å, 1 Ti at 2.80 Å
Co ×1 at 0.8407 0.3407 0.4702; neighbours 6 O at 1.84–1.91 Å
Co ×1 at 0.5020 0.0074 0.4881; neighbours 6 O at 1.85–1.92 Å
O ×1 at 0.3719 0.6624 0.9004; neighbours 2 Co at 1.89 Å, 1 Ti at 2.07 Å, 1 Mg at 2.10 Å
O ×1 at 0.9556 0.6491 0.1200; neighbours 1 Ti at 1.86 Å, 2 Co at 1.87 Å
O ×1 at 0.4840 0.3384 0.5917; neighbours 3 Co at 1.90–1.92 Å, 1 Mg at 2.14 Å
O ×1 at 0.8010 0.6574 0.5916; neighbours 3 Co at 1.91 Å, 1 Mg at 2.14 Å
O ×1 at 0.2125 0.3423 0.3863; neighbours 3 Co at 1.85 Å
O ×1 at 0.8693 0.9980 0.3827; neighbours 3 Co at 1.86 Å
O ×1 at 0.5239 0.6866 0.3864; neighbours 3 Co at 1.84 Å
O ×1 at 0.0181 0.3389 0.9024; neighbours 2 Co at 1.88–1.93 Å, 1 Ti at 2.04 Å, 1 Mg at 2.08 Å
O ×1 at 0.6952 0.0152 0.9023; neighbours 2 Co at 1.88–1.93 Å, 1 Ti at 2.04 Å, 1 Mg at 2.08 Å
O ×1 at 0.6042 0.3556 0.1181; neighbours 2 Co at 1.87 Å, 1 Ti at 1.90 Å
O ×1 at 0.3092 0.0032 0.1198; neighbours 1 Ti at 1.86 Å, 2 Co at 1.86 Å
O ×1 at 0.1180 0.0213 0.5917; neighbours 3 Co at 1.90–1.92 Å, 1 Mg at 2.13 Å
Volume 188.3 Å³ per formula unit, formation energy -2884 kJ/mol

### Rb4SnSe4O4
Space group P-1 (No. 2), 26 atoms in the conventional cell
Cell: a = 8.533 Å, b = 8.542 Å, c = 10.838 Å, α = 89.61 °, β = 69.32 °, γ = 72.43 °
Rb ×2 at 0.5133 0.5093 0.2459; neighbours 3 O at 2.73–2.82 Å, 2 Se at 3.45–3.66 Å
Rb ×2 at 0.3259 0.8389 0.5220; neighbours 4 O at 2.76–3.72 Å
Rb ×2 at 0.6277 0.1744 0.9932; neighbours 4 O at 2.75–2.90 Å, 3 Se at 3.34–3.57 Å
Rb ×2 at 0.2090 0.2007 0.8271; neighbours 4 O at 2.80–3.24 Å, 2 Se at 3.54–3.73 Å
Sn ×2 at 0.0757 0.3419 0.2540; neighbours 4 Se at 2.46–2.60 Å
Se ×2 at 0.3165 0.1732 0.3390; neighbours 1 O at 1.87 Å, 1 Sn at 2.58 Å
Se ×2 at 0.9837 0.1132 0.1692; neighbours 1 O at 1.76 Å, 1 Sn at 2.60 Å, 1 Rb at 3.34 Å
Se ×2 at 0.8179 0.5196 0.4591; neighbours 1 O at 1.76 Å, 1 Sn at 2.58 Å
Se ×2 at 0.2135 0.4950 0.0774; neighbours 1 Sn at 2.46 Å, 6 Rb at 3.45–3.73 Å
O ×2 at 0.4352 0.0071 0.1959; neighbours 1 O at 1.47 Å, 1 Se at 1.87 Å, 4 Rb at 2.87–3.72 Å
O ×2 at 0.3345 0.3693 0.6101; neighbours 1 Se at 1.76 Å, 3 Rb at 2.73–2.80 Å
O ×2 at 0.7545 0.1869 0.2026; neighbours 1 Se at 1.76 Å, 4 Rb at 2.82–3.24 Å
O ×2 at 0.4279 0.8455 0.2407; neighbours 1 O at 1.47 Å, 4 Rb at 2.75–2.87 Å
Volume 350.1 Å³ per formula unit, formation energy -1195 kJ/mol

### NaMg6Sb
Space group Amm2 (No. 38), 16 atoms in the conventional cell
Cell: a = 5.168 Å, b = 6.319 Å, c = 11.469 Å
Na ×2 at 0.5000 0.0000 0.1696; neighbours 2 Sb at 3.16 Å, 10 Mg at 3.19–3.30 Å
Mg ×4 at 0.5000 0.2485 0.4169; neighbours 8 Mg at 3.14–3.19 Å, 2 Sb at 3.21–3.34 Å, 2 Na at 3.24–3.30 Å
Mg ×4 at 0.0000 0.7518 0.0806; neighbours 8 Mg at 3.14–3.36 Å, 2 Sb at 3.17 Å, 2 Na at 3.19 Å
Mg ×2 at 0.0000 0.0000 0.3361; neighbours 10 Mg at 3.16–3.32 Å, 2 Na at 3.21 Å
Mg ×2 at 0.0000 0.5000 0.3382; neighbours 10 Mg at 3.16–3.36 Å, 2 Sb at 3.29 Å
Sb ×2 at 0.5000 0.5000 0.1609; neighbours 2 Na at 3.16 Å, 10 Mg at 3.17–3.34 Å
Volume 187.3 Å³ per formula unit, formation energy -44 kJ/mol

### Er3TaO7
Space group Pnma (No. 62), 44 atoms in the conventional cell
Cell: a = 7.335 Å, b = 10.437 Å, c = 7.415 Å
Er ×4 at 0.5142 0.7500 0.2933; neighbours 6 O at 2.29–2.35 Å
Er ×8 at 0.7507 0.4783 0.4638; neighbours 7 O at 2.21–2.55 Å
Ta ×4 at 0.4982 0.2500 0.2491; neighbours 6 O at 1.92–2.03 Å
O ×8 at 0.5385 0.8756 0.5454; neighbours 1 Ta at 2.03 Å, 3 Er at 2.26–2.38 Å
O ×8 at 0.5425 0.3901 0.0877; neighbours 1 Ta at 1.92 Å, 2 Er at 2.24–2.36 Å
O ×4 at 0.7486 0.7500 0.8414; neighbours 2 Ta at 1.93–1.98 Å, 2 Er at 2.55 Å
O ×8 at 0.7579 0.8834 0.2305; neighbours 4 Er at 2.21–2.35 Å
Volume 141.9 Å³ per formula unit, formation energy -3967 kJ/mol